Crystal structures (computed, machine-learned potential, ±0.7 kcal/mol per atom)

### Li9Co5Mn2O16
Space group Cm (No. 8), 64 atoms in the conventional cell
Cell: a = 37.625 Å, b = 2.817 Å, c = 4.910 Å, β = 92.29 °
Li ×2 at 0.0641 0.5000 0.1669; neighbours 6 O at 2.02–2.16 Å
Li ×2 at 0.1914 0.5000 0.5931; neighbours 6 O at 2.00–2.30 Å
Li ×2 at 0.3157 0.5000 0.9619; neighbours 6 O at 2.03–2.22 Å
Li ×2 at 0.4279 0.5000 0.2780; neighbours 6 O at 1.92–2.45 Å
Li ×2 at 0.0638 0.0000 0.6798; neighbours 6 O at 1.96–2.17 Å
Li ×2 at 0.1906 0.0000 0.0706; neighbours 6 O at 2.03–2.13 Å
Li ×2 at 0.3140 0.0000 0.4514; neighbours 6 O at 1.94–2.14 Å
Li ×2 at 0.4309 0.0000 0.7926; neighbours 6 O at 1.88–2.30 Å
Li ×2 at 0.3740 0.0000 0.1165; neighbours 6 O at 1.96–2.05 Å
Mn ×2 at 0.4992 0.5000 0.9881; neighbours 6 O at 1.90–1.95 Å, 2 Mn at 2.82 Å
Mn ×2 at 0.1264 0.0000 0.3768; neighbours 6 O at 1.92–2.12 Å, 2 Mn at 2.82 Å
Co ×2 at 0.2509 0.0000 0.7665; neighbours 6 O at 1.90–1.94 Å
Co ×2 at 0.4999 0.0000 0.4881; neighbours 6 O at 1.91–1.94 Å
Co ×2 at 0.1257 0.5000 0.8764; neighbours 6 O at 1.91–1.95 Å
Co ×2 at 0.2508 0.5000 0.2667; neighbours 6 O at 1.91–1.93 Å
Co ×2 at 0.3737 0.5000 0.6200; neighbours 6 O at 1.80–1.93 Å
O ×2 at 0.0276 0.5000 0.8293; neighbours 1 Co at 1.94 Å, 2 Mn at 1.95 Å, 3 Li at 2.11 Å
O ×2 at 0.1531 0.5000 0.2157; neighbours 2 Mn at 1.92 Å, 1 Co at 1.92 Å, 3 Li at 2.13–2.30 Å
O ×2 at 0.2770 0.5000 0.6078; neighbours 3 Co at 1.90 Å, 3 Li at 2.14–2.22 Å
O ×2 at 0.4033 0.5000 0.9280; neighbours 1 Co at 1.84 Å, 5 Li at 1.89–2.03 Å
O ×2 at 0.0274 0.0000 0.3272; neighbours 2 Co at 1.93 Å, 1 Mn at 1.94 Å, 3 Li at 2.15–2.17 Å
O ×2 at 0.1551 0.0000 0.7492; neighbours 2 Co at 1.91 Å, 3 Li at 2.03–2.13 Å, 1 Mn at 2.09 Å
O ×2 at 0.2774 0.0000 0.1071; neighbours 3 Co at 1.91 Å, 3 Li at 2.14–2.16 Å
O ×2 at 0.4019 0.0000 0.4711; neighbours 4 Li at 1.88–2.00 Å, 2 Co at 1.93 Å
O ×2 at 0.0980 0.5000 0.5325; neighbours 2 Mn at 1.94 Å, 1 Co at 1.95 Å, 3 Li at 2.06–2.16 Å
O ×2 at 0.2237 0.5000 0.9259; neighbours 3 Co at 1.92 Å, 3 Li at 2.00–2.03 Å
O ×2 at 0.3453 0.5000 0.3165; neighbours 1 Co at 1.80 Å, 5 Li at 1.97–2.05 Å
O ×2 at 0.4736 0.5000 0.6477; neighbours 1 Mn at 1.90 Å, 2 Co at 1.91 Å, 3 Li at 2.27–2.45 Å
O ×2 at 0.0957 0.0000 0.0056; neighbours 2 Co at 1.93 Å, 3 Li at 1.96–2.02 Å, 1 Mn at 2.12 Å
O ×2 at 0.2233 0.0000 0.4249; neighbours 3 Co at 1.93 Å, 3 Li at 2.04–2.09 Å
O ×2 at 0.3464 0.0000 0.7689; neighbours 2 Co at 1.91 Å, 4 Li at 1.94–2.08 Å
O ×2 at 0.4724 0.0000 0.1491; neighbours 2 Mn at 1.92 Å, 1 Co at 1.92 Å, 3 Li at 2.30 Å
Volume 260.0 Å³ per formula unit, formation energy −1346 kcal/mol

### Li5NCl2
Space group P2/m (No. 10), 16 atoms in the conventional cell
Cell: a = 6.646 Å, b = 3.612 Å, c = 9.107 Å, β = 94.83 °
Li ×2 at 0.0262 0.5000 0.7325; neighbours 2 N at 2.12 Å, 2 Cl at 2.44 Å
Li ×2 at 0.4587 0.0000 0.7460; neighbours 1 N at 2.04 Å, 3 Cl at 2.31–2.43 Å
Li ×2 at 0.1290 0.0000 0.4363; neighbours 2 N at 2.08–2.10 Å, 2 Cl at 2.48 Å
Li ×2 at 0.8257 0.0000 0.1081; neighbours 1 N at 2.04 Å, 3 Cl at 2.30–2.40 Å
Li ×2 at 0.7187 0.5000 0.3987; neighbours 2 N at 2.08 Å, 2 Cl at 2.44–2.55 Å
N ×2 at 0.1614 0.0000 0.6672; neighbours 8 Li at 2.04–2.12 Å
Cl ×2 at 0.6635 0.5000 0.6605; neighbours 7 Li at 2.43–2.55 Å
Cl ×1 at 0.5000 0.0000 0.0000; neighbours 4 Li at 2.30 Å
Cl ×1 at 0.0000 0.5000 0.0000; neighbours 6 Li at 2.40–2.46 Å
Volume 108.9 Å³ per formula unit, formation energy −233 kcal/mol

Crystal structure

LiFeP2O7
Space group P1 (No. 1), 22 atoms in the conventional cell
Cell: a = 5.001 Å, b = 6.647 Å, c = 8.128 Å, α = 68.57 °, β = 87.18 °, γ = 87.35 °
Li ×1 at 0.2787 0.8185 0.9939; neighbours 4 O at 1.92–2.09 Å
Li ×1 at 0.7939 0.1686 0.4409; neighbours 4 O at 2.04–2.30 Å
Fe ×1 at 0.7578 0.7954 0.2726; neighbours 6 O at 1.92–2.10 Å
Fe ×1 at 0.2399 0.2257 0.7259; neighbours 6 O at 1.91–2.09 Å
P ×1 at 0.2852 0.4590 0.3052; neighbours 4 O at 1.52–1.60 Å
P ×1 at 0.7148 0.5445 0.6905; neighbours 4 O at 1.50–1.59 Å
P ×1 at 0.2375 0.1153 0.1717; neighbours 4 O at 1.50–1.59 Å
P ×1 at 0.7651 0.8900 0.8305; neighbours 4 O at 1.51–1.59 Å
O ×1 at 0.2910 0.3569 0.1544; neighbours 2 P at 1.59 Å
O ×1 at 0.8982 0.3495 0.7635; neighbours 1 P at 1.50 Å, 1 Fe at 1.92 Å
O ×1 at 0.1188 0.6657 0.2225; neighbours 1 P at 1.52 Å, 1 Li at 1.92 Å, 1 Fe at 2.05 Å
O ×1 at 0.0603 0.9299 0.7856; neighbours 1 P at 1.52 Å, 1 Li at 1.95 Å, 1 Fe at 2.08 Å
O ×1 at 0.1538 0.2964 0.4692; neighbours 1 P at 1.52 Å, 1 Fe at 2.03 Å, 1 Li at 2.08 Å
O ×1 at 0.5746 0.4992 0.3278; neighbours 1 P at 1.52 Å, 1 Fe at 2.10 Å, 1 Li at 2.30 Å
O ×1 at 0.2682 0.1149 0.9870; neighbours 1 P at 1.50 Å, 1 Li at 1.95 Å, 1 Fe at 1.99 Å
O ×1 at 0.8197 0.7121 0.5207; neighbours 1 P at 1.51 Å, 1 Fe at 1.92 Å
O ×1 at 0.4424 0.9694 0.2946; neighbours 1 P at 1.51 Å, 1 Fe at 1.95 Å
O ×1 at 0.9530 0.0686 0.2471; neighbours 1 P at 1.52 Å, 1 Li at 2.04 Å, 1 Fe at 2.04 Å
O ×1 at 0.5860 0.0522 0.6948; neighbours 1 P at 1.52 Å, 1 Fe at 2.09 Å, 1 Li at 2.15 Å
O ×1 at 0.6839 0.8621 0.0191; neighbours 1 P at 1.51 Å, 1 Fe at 1.99 Å, 1 Li at 2.09 Å
O ×1 at 0.7039 0.6557 0.8344; neighbours 2 P at 1.59 Å
O ×1 at 0.4298 0.4834 0.6819; neighbours 1 P at 1.51 Å, 1 Fe at 1.91 Å
Volume 125.5 Å³ per formula unit, formation energy -603 kcal/mol